Relaxed crystal structures (calculated, from a machine-learned potential, ±0.03 eV per atom)

### Ti2SCl12
Space group R-3 (No. 148), 270 atoms in the conventional cell
Cell: a = 21.181 Å, c = 17.075 Å
Ti ×18 at 0.8317 0.9926 0.8504; neighbours 6 Cl at 2.18–2.53 Å
Ti ×18 at 0.6693 0.4983 0.6815; neighbours 6 Cl at 2.18–2.54 Å
S ×18 at 0.7041 0.6852 0.8469; neighbours 3 Cl at 1.98 Å
Cl ×18 at 0.2301 0.9637 0.9167; neighbours 1 S at 1.98 Å
Cl ×18 at 0.6168 0.5538 0.7445; neighbours 1 Ti at 2.25 Å
Cl ×18 at 0.6183 0.2160 0.0876; neighbours 2 Ti at 2.45 Å
Cl ×18 at 0.4266 0.8854 0.7456; neighbours 1 Ti at 2.21 Å
Cl ×18 at 0.0679 0.4491 0.9129; neighbours 2 Ti at 2.53 Å
Cl ×18 at 0.4446 0.2232 0.7368; neighbours 1 Ti at 2.22 Å
Cl ×18 at 0.2745 0.0555 0.7653; neighbours 1 S at 1.98 Å
Cl ×18 at 0.6088 0.3896 0.4224; neighbours 1 Ti at 2.18 Å
Cl ×18 at 0.2637 0.8756 0.7581; neighbours 1 Ti at 2.26 Å
Cl ×18 at 0.3765 0.1080 0.9095; neighbours 1 S at 1.99 Å
Cl ×18 at 0.7785 0.3817 0.7479; neighbours 1 Ti at 2.18 Å
Cl ×18 at 0.7817 0.5492 0.0786; neighbours 2 Ti at 2.48 Å
Volume 368.6 Å³ per formula unit, formation energy -18.85 eV per formula unit

---

### TiSCl
Space group Pmmn (No. 59), 6 atoms in the conventional cell, origin choice 2
Cell: a = 3.415 Å, b = 4.811 Å, c = 7.085 Å
Ti ×2 at 0.7500 0.2500 0.3882; neighbours 4 S at 2.41–2.44 Å, 2 Cl at 2.43 Å
S ×2 at 0.2500 0.2500 0.6338; neighbours 4 Ti at 2.41–2.44 Å
Cl ×2 at 0.2500 0.2500 0.1436; neighbours 2 Ti at 2.43 Å
Volume 58.2 Å³ per formula unit, formation energy -5.04 eV per formula unit

---

### Tl6SCl4
Space group P4/mnc (No. 128), 22 atoms in the conventional cell
Cell: a = 8.290 Å, c = 9.108 Å
Tl ×8 at 0.6731 0.8792 0.5000; neighbours 1 S at 2.89 Å, 4 Cl at 3.19–3.28 Å
Tl ×4 at 0.0000 0.0000 0.8068; neighbours 1 S at 2.79 Å, 4 Cl at 3.14 Å
S ×2 at 0.0000 0.0000 0.5000; neighbours 6 Tl at 2.79–2.89 Å
Cl ×8 at 0.1645 0.3355 0.7500; neighbours 6 Tl at 3.14–3.28 Å
Volume 313.0 Å³ per formula unit, formation energy -9.28 eV per formula unit

---

### WS8Cl6
Space group P-1 (No. 2), 30 atoms in the conventional cell
Cell: a = 7.826 Å, b = 7.848 Å, c = 12.377 Å, α = 82.65 °, β = 78.98 °, γ = 89.99 °
W ×2 at 0.2870 0.7764 0.8964; neighbours 6 Cl at 2.27–2.29 Å
S ×2 at 0.5547 0.2428 0.6672; neighbours 2 S at 2.06 Å
S ×2 at 0.7274 0.0847 0.5837; neighbours 2 S at 2.06 Å
S ×2 at 0.9184 0.0251 0.6750; neighbours 2 S at 2.06 Å
S ×2 at 0.1300 0.1861 0.6091; neighbours 2 S at 2.06 Å
S ×2 at 0.1215 0.3822 0.7058; neighbours 2 S at 2.05 Å
S ×2 at 0.0192 0.5913 0.6256; neighbours 2 S at 2.05 Å
S ×2 at 0.7607 0.5979 0.6983; neighbours 2 S at 2.05 Å
S ×2 at 0.3799 0.5076 0.4023; neighbours 2 S at 2.06 Å
Cl ×2 at 0.2402 0.7427 0.0846; neighbours 1 W at 2.27 Å
Cl ×2 at 0.3408 0.8142 0.7070; neighbours 1 W at 2.28 Å
Cl ×2 at 0.5677 0.8640 0.8918; neighbours 1 W at 2.29 Å
Cl ×2 at 0.3715 0.4969 0.8963; neighbours 1 W at 2.29 Å
Cl ×2 at 0.0059 0.6892 0.9010; neighbours 1 W at 2.29 Å
Cl ×2 at 0.1979 0.0546 0.8961; neighbours 1 W at 2.29 Å
Volume 369.9 Å³ per formula unit, formation energy -6.35 eV per formula unit

---

### WSCl4
Space group P-1 (No. 2), 12 atoms in the conventional cell
Cell: a = 6.003 Å, b = 6.767 Å, c = 8.116 Å, α = 102.08 °, β = 111.57 °, γ = 92.98 °
W ×2 at 0.0848 0.7525 0.2185; neighbours 1 S at 2.08 Å, 5 Cl at 2.28–2.92 Å
S ×2 at 0.9837 0.0368 0.2932; neighbours 1 W at 2.08 Å
Cl ×2 at 0.2016 0.3518 0.0880; neighbours 2 W at 2.37–2.92 Å
Cl ×2 at 0.1664 0.4494 0.7111; neighbours 1 W at 2.28 Å
Cl ×2 at 0.6035 0.2625 0.5211; neighbours 1 W at 2.28 Å
Cl ×2 at 0.6429 0.1574 0.8992; neighbours 1 W at 2.29 Å
Volume 148.4 Å³ per formula unit, formation energy -5.21 eV per formula unit

---

### WS9Cl4
Space group P-42_1c (No. 114), 112 atoms in the conventional cell
Cell: a = 16.399 Å, c = 10.361 Å
W ×8 at 0.1401 0.7850 0.0862; neighbours 2 S at 2.08–3.07 Å, 4 Cl at 2.29 Å
S ×8 at 0.2128 0.8029 0.2488; neighbours 1 W at 2.08 Å
S ×8 at 0.0239 0.7659 0.8563; neighbours 2 S at 2.07 Å, 1 W at 3.07 Å
S ×8 at 0.0468 0.6483 0.7939; neighbours 2 S at 2.05–2.07 Å
S ×8 at 0.9411 0.6104 0.7065; neighbours 2 S at 2.05 Å
S ×8 at 0.9571 0.6201 0.5096; neighbours 2 S at 2.06 Å
S ×8 at 0.9008 0.7260 0.4512; neighbours 2 S at 2.06 Å
S ×8 at 0.9890 0.8149 0.4387; neighbours 2 S at 2.06 Å
S ×8 at 0.9807 0.8821 0.6064; neighbours 2 S at 2.05 Å
S ×8 at 0.0744 0.8468 0.7250; neighbours 2 S at 2.05–2.07 Å
Cl ×8 at 0.0537 0.8943 0.1034; neighbours 1 W at 2.29 Å
Cl ×8 at 0.0371 0.7040 0.1673; neighbours 1 W at 2.31 Å
Cl ×8 at 0.1960 0.6678 0.0021; neighbours 1 W at 2.30 Å
Cl ×8 at 0.2148 0.8566 0.9354; neighbours 1 W at 2.31 Å
Volume 348.3 Å³ per formula unit, formation energy -5.25 eV per formula unit

---

### SbCl5
Space group P6_3/mmc (No. 194), 12 atoms in the conventional cell
Cell: a = 7.301 Å, c = 7.870 Å
Sb ×2 at 0.6667 0.3333 0.7500; neighbours 5 Cl at 2.28–2.34 Å
Cl ×6 at 0.8472 0.6945 0.7500; neighbours 1 Sb at 2.28 Å
Cl ×4 at 0.3333 0.6667 0.9527; neighbours 1 Sb at 2.34 Å
Volume 181.6 Å³ per formula unit, formation energy -4.78 eV per formula unit
Same arrangement of atoms: PF5, AsF5

---

### SbCl5
Space group P2_1/c (No. 14), 48 atoms in the conventional cell
Cell: a = 9.445 Å, b = 11.743 Å, c = 12.162 Å, β = 108.49 °
Sb ×4 at 0.1833 0.1278 0.2037; neighbours 6 Cl at 2.30–2.59 Å
Sb ×4 at 0.3766 0.8696 0.6857; neighbours 6 Cl at 2.30–2.57 Å
Cl ×4 at 0.9762 0.9985 0.7514; neighbours 1 Sb at 2.30 Å
Cl ×4 at 0.6033 0.4826 0.6539; neighbours 1 Sb at 2.32 Å
Cl ×4 at 0.7879 0.5165 0.4443; neighbours 1 Sb at 2.31 Å
Cl ×4 at 0.7883 0.4917 0.9401; neighbours 1 Sb at 2.31 Å
Cl ×4 at 0.2127 0.7460 0.7283; neighbours 1 Sb at 2.30 Å
Cl ×4 at 0.5982 0.2562 0.9626; neighbours 1 Sb at 2.31 Å
Cl ×4 at 0.9828 0.7508 0.9209; neighbours 1 Sb at 2.30 Å
Cl ×4 at 0.4066 0.4855 0.8382; neighbours 2 Sb at 2.55–2.59 Å
Cl ×4 at 0.2057 0.2414 0.3635; neighbours 1 Sb at 2.31 Å
Cl ×4 at 0.5964 0.7557 0.8194; neighbours 2 Sb at 2.57 Å
Volume 159.9 Å³ per formula unit, formation energy -4.86 eV per formula unit

* * *

Relaxed crystal structures (±0.7 kcal/mol per atom)

SbCl3
Space group Pnma (No. 62), 16 atoms in the conventional cell
Cell: a = 7.990 Å, b = 9.121 Å, c = 6.191 Å
Sb ×4 at 0.0162 0.7500 0.9756; neighbours 3 Cl at 2.35–2.38 Å
Cl ×8 at 0.1776 0.4338 0.1333; neighbours 1 Sb at 2.38 Å
Cl ×4 at 0.0657 0.2500 0.6591; neighbours 1 Sb at 2.35 Å
Volume 112.8 Å³ per formula unit, formation energy -93 kcal/mol

SbSe9Cl7
Space group P2_1/c (No. 14), 68 atoms in the conventional cell
Cell: a = 11.881 Å, b = 12.258 Å, c = 14.261 Å, β = 114.06 °
Sb ×4 at 0.6980 0.8334 0.4141; neighbours 6 Cl at 2.36–2.38 Å
Se ×4 at 0.6051 0.2531 0.4180; neighbours 3 Se at 2.36–2.48 Å
Se ×4 at 0.2331 0.7677 0.6489; neighbours 2 Se at 2.24–2.48 Å
Se ×4 at 0.9670 0.3227 0.7587; neighbours 2 Se at 2.32–2.35 Å
Se ×4 at 0.6909 0.0253 0.1183; neighbours 2 Se at 2.28–2.35 Å
Se ×4 at 0.8737 0.3876 0.4056; neighbours 1 Cl at 2.19 Å, 1 Se at 2.24 Å
Se ×4 at 0.9126 0.3072 0.1266; neighbours 2 Se at 2.32–2.35 Å
Se ×4 at 0.3852 0.9486 0.0549; neighbours 2 Se at 2.28–2.42 Å
Se ×4 at 0.0950 0.5135 0.3293; neighbours 2 Se at 2.32–2.35 Å
Se ×4 at 0.2969 0.8295 0.4188; neighbours 2 Se at 2.32–2.36 Å
Cl ×4 at 0.5340 0.7949 0.8488; neighbours 1 Sb at 2.38 Å
Cl ×4 at 0.8308 0.8088 0.0097; neighbours 1 Sb at 2.37 Å
Cl ×4 at 0.1356 0.0429 0.5179; neighbours 1 Sb at 2.36 Å
Cl ×4 at 0.3607 0.1302 0.4494; neighbours 1 Sb at 2.36 Å
Cl ×4 at 0.2488 0.2050 0.7247; neighbours 1 Sb at 2.36 Å
Cl ×4 at 0.7802 0.5034 0.2813; neighbours 1 Se at 2.19 Å
Cl ×4 at 0.4351 0.4756 0.1836; neighbours 1 Sb at 2.38 Å
Volume 474.1 Å³ per formula unit, formation energy -147 kcal/mol

ScCl
Space group R-3m (No. 166), 12 atoms in the conventional cell
Cell: a = 3.465 Å, c = 26.358 Å
Sc ×6 at 0.3333 0.6667 0.8811; neighbours 3 Cl at 2.58 Å
Cl ×6 at 0.6667 0.3333 0.7240; neighbours 3 Sc at 2.58 Å
Volume 45.7 Å³ per formula unit, formation energy -75 kcal/mol
Same arrangement of atoms: TbCl, YCl, LaBr

Sc5Cl8
Space group C2/m (No. 12), 26 atoms in the conventional cell
Cell: a = 18.280 Å, b = 3.540 Å, c = 12.807 Å, β = 133.44 °
Sc ×2 at 0.0000 0.0000 0.5000; neighbours 6 Cl at 2.52–2.59 Å
Sc ×4 at 0.1656 0.0000 0.1528; neighbours 4 Cl at 2.45–2.59 Å
Sc ×4 at 0.9928 0.5000 0.8697; neighbours 5 Cl at 2.62–3.06 Å
Cl ×4 at 0.1209 0.0000 0.9230; neighbours 3 Sc at 2.45–2.62 Å
Cl ×4 at 0.9780 0.5000 0.6166; neighbours 3 Sc at 2.52–3.06 Å
Cl ×4 at 0.8572 0.0000 0.6797; neighbours 3 Sc at 2.45–2.63 Å
Cl ×4 at 0.6924 0.5000 0.7212; neighbours 3 Sc at 2.59 Å
Volume 300.9 Å³ per formula unit, formation energy -613 kcal/mol

ScCl3
Space group R-3 (No. 148), 24 atoms in the conventional cell
Cell: a = 6.346 Å, c = 17.587 Å
Sc ×6 at 0.3333 0.6667 0.3332; neighbours 6 Cl at 2.48 Å
Cl ×18 at 0.3088 0.3329 0.2533; neighbours 2 Sc at 2.48 Å
Volume 102.2 Å³ per formula unit, formation energy -227 kcal/mol
Same arrangement of atoms: CrBr3, FeBr3, YI3, BiI3

Sc7Cl10
Space group C2/m (No. 12), 34 atoms in the conventional cell
Cell: a = 18.475 Å, b = 3.515 Å, c = 12.166 Å, β = 91.43 °
Sc ×4 at 0.1840 0.0000 0.5313; neighbours 3 Cl at 2.62–2.70 Å
Sc ×4 at 0.3130 0.0000 0.7044; neighbours 5 Cl at 2.56–3.20 Å
Sc ×4 at 0.1697 0.5000 0.7535; neighbours 4 Cl at 2.43–2.61 Å
Sc ×2 at 0.5000 0.5000 0.0000; neighbours 6 Cl at 2.49–2.55 Å
Cl ×4 at 0.1138 0.0000 0.8853; neighbours 3 Sc at 2.55–2.61 Å
Cl ×4 at 0.2868 0.5000 0.8578; neighbours 3 Sc at 2.48–2.62 Å
Cl ×4 at 0.4466 0.0000 0.8771; neighbours 3 Sc at 2.49–3.20 Å
Cl ×4 at 0.4036 0.5000 0.6415; neighbours 3 Sc at 2.56–2.62 Å
Cl ×4 at 0.4165 0.0000 0.4006; neighbours 3 Sc at 2.43–2.70 Å
Volume 394.9 Å³ per formula unit, formation energy -767 kcal/mol